Crystal structure (calculated, ±0.03 eV per atom)

### Ba2MgY2Fe4O10
Space group Pm (No. 6), 19 atoms in the conventional cell
Cell: a = 7.420 Å, b = 3.447 Å, c = 10.847 Å, β = 99.56 °
Ba ×1; neighbours 8 O at 2.64–3.47 Å
Ba ×1; neighbours 8 O at 2.58–3.48 Å
Y ×1; neighbours 6 O at 2.24–2.36 Å
Y ×1; neighbours 6 O at 2.24–2.46 Å
Mg ×1; neighbours 4 O at 1.93–1.99 Å
Fe ×1; neighbours 4 O at 1.96–2.13 Å
Fe ×1; neighbours 4 O at 1.90–2.16 Å, 1 Fe at 2.59 Å
Fe ×1; neighbours 4 O at 1.89–2.15 Å
Fe ×1; neighbours 4 O at 1.92–2.08 Å, 1 Fe at 2.59 Å
O ×1; neighbours 2 Fe at 1.92–2.16 Å, 2 Y at 2.25 Å
O ×1; neighbours 1 Fe at 2.01 Å, 2 Y at 2.27 Å, 2 Ba at 2.87 Å
O ×1; neighbours 1 Fe at 2.04 Å, 2 Y at 2.29 Å, 2 Ba at 2.93 Å
O ×1; neighbours 1 Fe at 1.90 Å, 2 Y at 2.36 Å, 2 Ba at 3.06 Å
O ×1; neighbours 1 Mg at 1.97 Å, 2 Fe at 2.08 Å, 1 Y at 2.27 Å, 1 Ba at 3.48 Å
O ×1; neighbours 2 Fe at 1.89 Å, 1 Y at 2.24 Å, 2 Ba at 2.72–3.47 Å
O ×1; neighbours 2 Fe at 1.96 Å, 1 Y at 2.24 Å, 1 Ba at 2.64 Å
O ×1; neighbours 1 Mg at 1.93 Å, 2 Fe at 1.97 Å, 1 Y at 2.46 Å
O ×1; neighbours 2 Fe at 2.13–2.15 Å, 4 Ba at 2.58–2.70 Å
O ×1; neighbours 2 Mg at 1.99 Å, 1 Fe at 2.04 Å, 2 Ba at 2.76 Å
Volume 273.6 Å³ per formula unit, formation energy -47.13 eV per formula unit


Crystal structures (±0.03 eV/atom)

Ba2MgY2Fe4O10
Space group P1 (No. 1), 19 atoms in the conventional cell
Cell: a = 3.746 Å, b = 8.214 Å, c = 8.859 Å, α = 79.79 °, β = 89.54 °, γ = 88.58 °
Ba ×1 at 0.0055 0.5768 0.0251; neighbours 8 O at 2.77–3.53 Å
Ba ×1 at 0.0045 0.0889 0.0860; neighbours 9 O at 2.68–3.28 Å
Y ×1 at 0.9710 0.9842 0.4972; neighbours 8 O at 2.21–3.10 Å
Y ×1 at 0.0063 0.5121 0.4629; neighbours 7 O at 2.25–2.53 Å
Mg ×1 at 0.4451 0.9705 0.8133; neighbours 4 O at 1.92–2.11 Å
Fe ×1 at 0.6744 0.2916 0.7756; neighbours 3 O at 1.87–1.95 Å
Fe ×1 at 0.4955 0.7910 0.2643; neighbours 5 O at 2.00–2.17 Å
Fe ×1 at 0.4945 0.2782 0.3231; neighbours 4 O at 1.96–1.99 Å
Fe ×1 at 0.4896 0.6563 0.6819; neighbours 4 O at 1.88–2.07 Å
O ×1 at 0.5087 0.4362 0.5979; neighbours 2 Fe at 1.89–2.07 Å, 2 Y at 2.25 Å
O ×1 at 0.4964 0.5243 0.2765; neighbours 2 Fe at 1.99–2.17 Å, 2 Y at 2.45–2.52 Å, 2 Ba at 2.87–2.90 Å
O ×1 at 0.4708 0.8974 0.6191; neighbours 1 Mg at 1.92 Å, 1 Fe at 1.96 Å, 2 Y at 2.21–2.22 Å
O ×1 at 0.5001 0.0427 0.3084; neighbours 2 Fe at 1.96–2.17 Å, 2 Y at 2.42–2.58 Å, 2 Ba at 2.69 Å
O ×1 at 0.9908 0.6376 0.7036; neighbours 2 Fe at 1.88 Å, 2 Y at 2.53–3.10 Å, 1 Ba at 2.80 Å
O ×1 at 0.9963 0.2591 0.3940; neighbours 2 Fe at 1.97 Å, 2 Y at 2.27–2.29 Å, 1 Ba at 3.28 Å
O ×1 at 0.9326 0.0832 0.7758; neighbours 1 Fe at 1.95 Å, 2 Mg at 2.07–2.11 Å, 1 Y at 2.73 Å, 1 Ba at 2.77 Å
O ×1 at 0.9944 0.7800 0.3446; neighbours 2 Fe at 2.00 Å, 2 Y at 2.26–2.33 Å, 2 Ba at 3.10–3.53 Å
O ×1 at 0.5490 0.3350 0.9692; neighbours 1 Fe at 1.87 Å, 4 Ba at 2.68–2.96 Å
O ×1 at 0.4744 0.8465 0.0232; neighbours 1 Mg at 1.96 Å, 1 Fe at 2.10 Å, 4 Ba at 2.75–2.97 Å
Volume 268.2 Å³ per formula unit, formation energy -2.493 eV/atom

---

Ba2MgYFe3O8
Space group P4/mmm (No. 123), 15 atoms in the conventional cell
Cell: a = 3.944 Å, c = 12.820 Å
Ba ×2 at 0.5000 0.5000 0.1466; neighbours 8 O at 2.72–2.80 Å
Y ×1 at 0.5000 0.5000 0.5000; neighbours 8 O at 2.36 Å
Mg ×1 at 0.0000 0.0000 0.5000; neighbours 8 O at 2.36 Å
Fe ×2 at 0.0000 0.0000 0.3108; neighbours 5 O at 1.84–2.27 Å
Fe ×1 at 0.0000 0.0000 0.0000; neighbours 6 O at 1.97–2.15 Å
O ×4 at 0.0000 0.5000 0.3993; neighbours 2 Fe at 2.27 Å, 2 Y at 2.36 Å, 2 Mg at 2.36 Å
O ×2 at 0.5000 0.0000 0.0000; neighbours 2 Fe at 1.97 Å, 4 Ba at 2.72 Å
O ×2 at 0.0000 0.0000 0.1675; neighbours 2 Fe at 1.84–2.15 Å, 4 Ba at 2.80 Å
Volume 199.4 Å³ per formula unit, formation energy -2.223 eV/atom

---

Ba2MgY2Fe4O10
Space group Pmm2 (No. 25), 19 atoms in the conventional cell
Cell: a = 3.741 Å, b = 7.321 Å, c = 10.226 Å
Ba ×1 at 0.0000 0.5000 0.0502; neighbours 6 O at 2.67–2.70 Å
Ba ×1 at 0.0000 0.0000 0.0602; neighbours 10 O at 2.78–3.57 Å
Y ×1 at 0.0000 0.0000 0.4049; neighbours 6 O at 2.18–2.48 Å
Y ×1 at 0.0000 0.5000 0.5539; neighbours 6 O at 2.19–2.47 Å
Mg ×1 at 0.0000 0.0000 0.6857; neighbours 4 O at 1.91–2.03 Å
Fe ×2 at 0.5000 0.7025 0.2974; neighbours 4 O at 1.93–2.18 Å
Fe ×2 at 0.5000 0.2637 0.7984; neighbours 3 O at 1.85–1.96 Å
O ×1 at 0.5000 0.5000 0.4212; neighbours 2 Fe at 1.95 Å, 2 Y at 2.31 Å
O ×1 at 0.5000 0.5000 0.7123; neighbours 2 Fe at 1.94 Å, 2 Y at 2.47 Å
O ×1 at 0.5000 0.0000 0.2948; neighbours 2 Fe at 2.18 Å, 2 Y at 2.18 Å, 2 Ba at 3.04 Å
O ×1 at 0.5000 0.0000 0.7632; neighbours 2 Fe at 1.96 Å, 2 Mg at 2.03 Å, 2 Ba at 3.57 Å
O ×2 at 0.0000 0.2673 0.2555; neighbours 2 Fe at 1.93 Å, 1 Y at 2.48 Å, 2 Ba at 2.70–2.80 Å
O ×2 at 0.0000 0.7993 0.5669; neighbours 1 Mg at 1.91 Å, 2 Y at 2.19–2.21 Å
O ×2 at 0.5000 0.7417 0.9795; neighbours 1 Fe at 1.85 Å, 4 Ba at 2.67–2.78 Å
Volume 280.1 Å³ per formula unit, formation energy -2.460 eV/atom

---

BaMgFe2S4
Space group Cm (No. 8), 16 atoms in the conventional cell
Cell: a = 12.461 Å, b = 5.193 Å, c = 6.715 Å, β = 119.34 °
Ba ×2 at 0.6494 0.5000 0.0987; neighbours 9 S at 3.13–3.98 Å
Mg ×2 at 0.7051 0.0000 0.6446; neighbours 4 S at 2.39–2.67 Å
Fe ×4 at 0.9698 0.2473 0.4678; neighbours 4 S at 2.28–2.38 Å, 2 Fe at 2.57–2.62 Å
S ×2 at 0.5619 0.0000 0.7996; neighbours 2 Fe at 2.34 Å, 1 Mg at 2.47 Å, 2 Ba at 3.13 Å
S ×2 at 0.8045 0.0000 0.4180; neighbours 2 Fe at 2.31 Å, 1 Mg at 2.39 Å, 2 Ba at 3.32 Å
S ×2 at 0.6505 0.5000 0.5693; neighbours 2 Fe at 2.38 Å, 2 Mg at 2.67 Å, 2 Ba at 3.15–3.56 Å
S ×2 at 0.9249 0.5000 0.1590; neighbours 2 Fe at 2.28 Å, 3 Ba at 3.25–3.98 Å
Volume 189.4 Å³ per formula unit, formation energy -1.106 eV/atom